## Reaction energies between solids at 0 K (calculated)

SnSe + GeSe = SnGeSe2   3 ± 12 kJ/mol
5 MnO2 + 2 Na2O = Na4Mn5O12   -375 ± 30 kJ/mol
2 CrO3 + HgO = HgCr2O7   -41 ± 16 kJ/mol
2 Li3N + Hf3N4 = 3 Li2HfN2   -353 ± 50 kJ/mol
Sc2S3 + Sm2S3 = 2 SmScS3   -14 ± 20 kJ/mol
TlCl + RbCl = RbTlCl2   5 ± 3 kJ/mol
3 SrO + 2 MoO2 = Sr3Mo2O7   -170 ± 19 kJ/mol
HfS2 + Pr2S3 = Pr2HfS5   -43 ± 18 kJ/mol
5 V2O5 + 3 K2O = 2 K3V5O14   -1361 ± 60 kJ/mol
5 PbO + GeO2 = Pb5GeO7   -16 ± 20 kJ/mol


SrO + Tb2O3 = SrTb2O4   -6 ± 11 kJ/mol
Ta3N5 + Li3N = 3 LiTaN2   -336 ± 40 kJ/mol
PCl3 + MoCl6 = MoPCl9   -109 ± 8 kJ/mol
3 Ho2Te3 + Cs2Te = 2 CsHo3Te5   -149 ± 50 kJ/mol
5 Sb2O5 + 3 Rb2O = 2 Rb3Sb5O14   -1504 ± 60 kJ/mol
HfF4 + TlF = TlHfF5   -47 ± 5 kJ/mol


MnS + 3 Pr2S3 = Pr6MnS10
Formation energies (eV): MnS -2.266; Pr2S3 -12.133; Pr6MnS10 -37.947.
ΔE = 1×(-37.947) − 1×(-2.266) − 3×(-12.133) ≈ 0.72 ± 0.4 eV

ThO2 + 4 CeO2 = Ce4ThO10
Formation energies (eV): ThO2 -12.791; CeO2 -11.436; Ce4ThO10 -58.399.
ΔE = 1×(-58.399) − 1×(-12.791) − 4×(-11.436) ≈ 0.14 ± 0.2 eV

FeF3 + 2 CsF = Cs2FeF5
Formation energies (eV): FeF3 -10.328; CsF -5.755; Cs2FeF5 -23.219.
ΔE = 1×(-23.219) − 1×(-10.328) − 2×(-5.755) ≈ -1.38 ± 0.06 eV

NbCl5 + TlCl = TlNbCl6
Formation energies (eV): NbCl5 -8.39; TlCl -2.10; TlNbCl6 -10.83.
ΔE = 1×(-10.83) − 1×(-8.39) − 1×(-2.10) = -0.34 ± 0.06 eV

3 Cs2O + 2 Bi2O3 = Cs6Bi4O9
Formation energies (eV): Cs2O -3.52; Bi2O3 -5.92; Cs6Bi4O9 -27.84.
ΔE = 1×(-27.84) − 3×(-3.52) − 2×(-5.92) = -5.44 ± 0.3 eV

3 Na2S + 5 B2S3 = 2 Na3B5S9
Formation energies (eV): Na2S -3.8522; B2S3 -2.8686; Na3B5S9 -14.6528.
ΔE = 2×(-14.6528) − 3×(-3.8522) − 5×(-2.8686) ≈ -3.41 ± 0.8 eV

Cr2S3 + 3 Sm2S3 = 2 Sm3CrS6
Formation energies (eV): Cr2S3 -4.59; Sm2S3 -11.94; Sm3CrS6 -20.32.
ΔE = 2×(-20.32) − 1×(-4.59) − 3×(-11.94) = -0.23 ± 0.5 eV

BaF2 + 2 BrF3 = BaBr2F8
Formation energies (eV): BaF2 -12.58; BrF3 -3.27; BaBr2F8 -19.38.
ΔE = 1×(-19.38) − 1×(-12.58) − 2×(-3.27) = -0.26 ± 0.08 eV